Relaxed crystal structures (calculated, from a machine-learned potential, ±1.2 kcal/mol per atom)

Rb2Co2La10I17
Space group C2/m (No. 12), 62 atoms in the conventional cell
Cell: a = 13.736 Å, b = 19.007 Å, c = 9.723 Å, β = 94.68 °
Rb ×4 at 0.5000 0.1889 0.0000; neighbours 10 I at 3.85–4.56 Å
La ×8 at 0.3554 0.3461 0.5720; neighbours 5 I at 3.18–3.37 Å
La ×4 at 0.6632 0.0000 0.4414; neighbours 5 I at 3.17–3.38 Å
La ×4 at 0.9314 0.0000 0.3272; neighbours 4 I at 3.36–3.41 Å
La ×4 at 0.7954 0.0000 0.8124; neighbours 5 I at 3.22–3.35 Å
Co ×4 at 0.8536 0.0000 0.5719
I ×8 at 0.7753 0.8321 0.8682; neighbours 2 La at 3.18–3.25 Å, 2 Rb at 4.11–4.23 Å
I ×8 at 0.3621 0.1692 0.5880; neighbours 3 La at 3.24–3.37 Å, 1 Rb at 4.31 Å
I ×4 at 0.5606 0.0000 0.7301; neighbours 3 La at 3.24–3.38 Å, 2 Rb at 4.56 Å
I ×8 at 0.5715 0.6742 0.7343; neighbours 3 La at 3.24–3.36 Å, 1 Rb at 3.85 Å
I ×4 at 0.2852 0.0000 0.8710; neighbours 3 La at 3.17–3.41 Å
I ×2 at 0.0000 0.0000 0.0000; neighbours 4 La at 3.22–3.39 Å
Volume 1265.0 Å³ per formula unit, formation energy -1012 kcal/mol

---

MgNdTl
Space group P-62m (No. 189), 9 atoms in the conventional cell
Cell: a = 7.640 Å, c = 4.670 Å
Nd ×3 at 0.5756 0.0000 0.5000; neighbours 5 Tl at 3.24–3.26 Å, 6 Mg at 3.45–3.66 Å, 6 Nd at 3.95–4.67 Å
Mg ×3 at 0.2440 0.0000 0.0000; neighbours 4 Tl at 2.95–2.99 Å, 2 Mg at 3.23 Å, 6 Nd at 3.45–3.66 Å
Tl ×2 at 0.3333 0.6667 0.0000; neighbours 3 Mg at 2.95 Å, 6 Nd at 3.26 Å
Tl ×1 at 0.0000 0.0000 0.5000; neighbours 6 Mg at 2.99 Å, 3 Nd at 3.24 Å
Volume 78.7 Å³ per formula unit, formation energy -35 kcal/mol
Same arrangement of atoms: ScFeGe, ErMnGa, DyAgSi, LiNdGe

---

PbAl2C2O11
Space group Pnma (No. 62), 64 atoms in the conventional cell
Cell: a = 15.763 Å, b = 5.973 Å, c = 9.298 Å
Al ×8 at 0.2019 0.5247 0.1560; neighbours 6 O at 1.80–1.93 Å
Pb ×4 at 0.3858 0.2500 0.9743; neighbours 7 O at 2.23–3.06 Å
C ×4 at 0.3542 0.7500 0.0574; neighbours 3 O at 1.24–1.30 Å
C ×4 at 0.4473 0.7500 0.6959; neighbours 3 O at 1.26–1.31 Å
O ×8 at 0.3145 0.5652 0.0877; neighbours 1 C at 1.30 Å, 1 Al at 1.90 Å, 1 Pb at 2.43 Å
O ×4 at 0.4247 0.7500 0.9989; neighbours 1 C at 1.24 Å, 3 Pb at 3.00–3.06 Å
O ×8 at 0.4146 0.5584 0.6915; neighbours 1 C at 1.26 Å, 1 Al at 1.93 Å
O ×4 at 0.5300 0.7500 0.7081; neighbours 1 C at 1.31 Å
O ×4 at 0.2007 0.7500 0.2849; neighbours 2 Al at 1.80 Å, 1 Pb at 2.23 Å
O ×4 at 0.2163 0.2500 0.0632; neighbours 1 O at 1.58 Å, 2 Al at 1.87 Å, 1 Pb at 2.80 Å
O ×4 at 0.1693 0.7500 0.0205; neighbours 2 Al at 1.91 Å
O ×4 at 0.2385 0.2500 0.2288; neighbours 1 O at 1.58 Å, 2 Al at 1.87 Å
O ×4 at 0.4337 0.7500 0.3602
Volume 218.8 Å³ per formula unit, formation energy -499 kcal/mol

---

SrCe3V4O16
Space group Pmm2 (No. 25), 24 atoms in the conventional cell
Cell: a = 7.310 Å, b = 7.332 Å, c = 6.431 Å
Sr ×1 at 0.0000 0.5000 0.4960; neighbours 8 O at 2.44–2.59 Å
Ce ×1 at 0.5000 0.0000 0.0017; neighbours 8 O at 2.37–2.51 Å
Ce ×1 at 0.0000 0.0000 0.2504; neighbours 8 O at 2.41–2.49 Å
Ce ×1 at 0.5000 0.5000 0.7526; neighbours 8 O at 2.31–2.44 Å
V ×1 at 0.5000 0.5000 0.2512; neighbours 4 O at 1.69–1.73 Å
V ×1 at 0.0000 0.0000 0.7508; neighbours 4 O at 1.69–1.73 Å
V ×1 at 0.5000 0.0000 0.5038; neighbours 4 O at 1.70–1.73 Å
V ×1 at 0.0000 0.5000 0.9940; neighbours 4 O at 1.69–1.74 Å
O ×2 at 0.5000 0.6775 0.0734; neighbours 1 V at 1.73 Å, 2 Ce at 2.41–2.44 Å
O ×2 at 0.0000 0.1751 0.5805; neighbours 1 V at 1.69 Å, 1 Sr at 2.44 Å, 1 Ce at 2.48 Å
O ×2 at 0.3222 0.0000 0.3338; neighbours 1 V at 1.70 Å, 2 Ce at 2.42–2.50 Å
O ×2 at 0.8073 0.5000 0.8349; neighbours 1 V at 1.74 Å, 1 Ce at 2.31 Å, 1 Sr at 2.59 Å
O ×2 at 0.5000 0.8162 0.6717; neighbours 1 V at 1.73 Å, 2 Ce at 2.38–2.51 Å
O ×2 at 0.0000 0.3177 0.1556; neighbours 1 V at 1.69 Å, 1 Ce at 2.41 Å, 1 Sr at 2.57 Å
O ×2 at 0.6720 0.5000 0.4270; neighbours 1 V at 1.69 Å, 1 Sr at 2.44 Å, 1 Ce at 2.44 Å
O ×2 at 0.1828 0.0000 0.9229; neighbours 1 V at 1.73 Å, 2 Ce at 2.37–2.49 Å
Volume 344.7 Å³ per formula unit, formation energy -1713 kcal/mol

---

Mg2Cu2CO11
Space group C2/c (No. 15), 64 atoms in the conventional cell
Cell: a = 10.087 Å, b = 11.011 Å, c = 6.522 Å, β = 91.82 °
Mg ×8 at 0.8237 0.3426 0.6882; neighbours 6 O at 1.97–2.14 Å
Cu ×8 at 0.9427 0.1154 0.5391; neighbours 5 O at 1.83–2.38 Å
C ×4 at 0.0000 0.5557 0.7500; neighbours 3 O at 1.25–1.30 Å
O ×8 at 0.9005 0.5067 0.6658; neighbours 1 C at 1.25 Å, 1 Mg at 1.97 Å
O ×8 at 0.9854 0.2648 0.8620; neighbours 1 O at 1.50 Å, 1 Cu at 1.90 Å, 2 Mg at 2.14 Å
O ×8 at 0.3867 0.4476 0.5149; neighbours 1 O at 1.37 Å, 2 Cu at 1.90–1.94 Å
O ×8 at 0.2754 0.6690 0.5895; neighbours 1 Cu at 1.83 Å, 2 Mg at 2.04–2.07 Å
O ×8 at 0.6447 0.3929 0.8040; neighbours 1 O at 1.37 Å, 1 Mg at 2.06 Å, 1 Cu at 2.38 Å
O ×4 at 0.0000 0.6738 0.7500; neighbours 1 C at 1.30 Å
Volume 181.0 Å³ per formula unit, formation energy -317 kcal/mol

---

Y2Pt3Si3
Space group R-3m (No. 166), 24 atoms in the conventional cell
Cell: a = 3.975 Å, c = 32.851 Å
Y ×6 at 0.0000 0.0000 0.4110; neighbours 5 Si at 2.88–3.36 Å, 6 Pt at 3.10–3.43 Å, 6 Y at 3.97 Å
Si ×6 at 0.0000 0.0000 0.3086; neighbours 3 Pt at 2.43 Å, 4 Y at 2.88–3.36 Å
Si ×3 at 0.0000 0.0000 0.5000; neighbours 6 Pt at 2.44 Å, 2 Y at 2.92 Å
Pt ×6 at 0.0000 0.0000 0.1923; neighbours 3 Si at 2.44 Å, 3 Pt at 2.85 Å, 3 Y at 3.10 Å
Pt ×3 at 0.6667 0.3333 0.3333; neighbours 6 Si at 2.43 Å, 6 Y at 3.43 Å
Volume 149.8 Å³ per formula unit, formation energy -148 kcal/mol